# T2Ti2O7 (Fd-3m), T = La, Nd, Gd, Tb, Ho, Er and Lu (calculated, machine-learned potential, ±0.03 eV/atom)

compound	a (Å)	volume per formula unit (Å³)	T–O distance (Å)	formation energy from the elements (eV/atom)
La2Ti2O7	10.386	140.0	2.25	-3.573
Nd2Ti2O7	10.241	134.2	2.22	-3.599
Gd2Ti2O7	10.132	130.0	2.19	-3.616
Tb2Ti2O7	10.096	128.6	2.19	-3.633
Ho2Ti2O7	10.043	126.6	2.17	-3.650
Er2Ti2O7	10.022	125.8	2.17	-3.656
Lu2Ti2O7	9.966	123.7	2.16	-3.640